# Relaxed crystal structures (calculated, ±5 kJ/mol per atom)

HoTc2
Space group P6_3/mmc (No. 194), 12 atoms in the conventional cell
Cell: a = 5.336 Å, c = 8.785 Å
Ho ×4 at 0.3333 0.6667 0.4376; neighbours 12 Tc at 3.13 Å, 4 Ho at 3.27–3.30 Å
Tc ×2 at 0.0000 0.0000 0.5000; neighbours 6 Tc at 2.71 Å, 6 Ho at 3.13 Å
Tc ×6 at 0.8289 0.1711 0.2500; neighbours 6 Tc at 2.60–2.74 Å, 6 Ho at 3.13 Å
Volume 54.2 Å³ per formula unit, formation energy -62 kJ/mol

---

HoTe3
Space group Cmcm (No. 63), 16 atoms in the conventional cell
Cell: a = 4.289 Å, b = 25.131 Å, c = 4.290 Å
Ho ×4 at 0.0000 0.8306 0.2500; neighbours 9 Te at 3.14–3.26 Å, 4 Ho at 4.29 Å
Te ×4 at 0.5000 0.5717 0.2500; neighbours 4 Te at 3.03 Å, 2 Ho at 3.26 Å
Te ×4 at 0.5000 0.9280 0.2500; neighbours 4 Te at 3.03 Å, 2 Ho at 3.25 Å
Te ×4 at 0.0000 0.7056 0.2500; neighbours 5 Ho at 3.14–3.17 Å
Volume 115.6 Å³ per formula unit, formation energy -418 kJ/mol


# Relaxed crystal structures (±4 kJ/mol per atom)

### Ho2Te3
Space group Fddd (No. 70), 80 atoms in the conventional cell, origin choice 2
Cell: a = 8.631 Å, b = 12.154 Å, c = 25.818 Å
Ho ×16 at 0.1250 0.1250 0.7084; neighbours 6 Te at 3.04 Å, 8 Ho at 4.29–4.33 Å
Ho ×16 at 0.6250 0.6250 0.3739; neighbours 6 Te at 3.03–3.05 Å, 7 Ho at 4.29–4.33 Å
Te ×16 at 0.3742 0.6250 0.6250; neighbours 4 Ho at 3.04 Å
Te ×32 at 0.3732 0.6257 0.2922; neighbours 4 Ho at 3.03–3.05 Å
Volume 169.3 Å³ per formula unit, formation energy -795 kJ/mol

### HoTl3Te6
Space group P1 (No. 1), 10 atoms in the conventional cell
Cell: a = 5.780 Å, b = 6.924 Å, c = 9.161 Å, α = 103.09 °, β = 94.34 °, γ = 107.32 °
Ho ×1 at 0.2225 0.0021 0.1322; neighbours 7 Te at 3.03–3.86 Å, 3 Tl at 3.72–4.11 Å
Tl ×1 at 0.9372 0.3012 0.5568; neighbours 4 Te at 3.18–3.48 Å
Tl ×1 at 0.3340 0.8279 0.4789; neighbours 3 Te at 3.21–3.32 Å, 1 Tl at 3.34 Å, 1 Ho at 3.72 Å
Tl ×1 at 0.8592 0.5030 0.2189; neighbours 4 Te at 3.09–3.51 Å, 1 Tl at 3.34 Å, 2 Ho at 3.76–4.11 Å
Te ×1 at 0.4314 0.3858 0.3994; neighbours 1 Ho at 3.03 Å, 4 Tl at 3.09–3.43 Å
Te ×1 at 0.7248 0.9535 0.2430; neighbours 2 Ho at 3.07–3.14 Å, 3 Tl at 3.18–3.40 Å
Te ×1 at 0.6057 0.2516 0.8552; neighbours 4 Te at 2.82–3.13 Å, 2 Tl at 3.38–3.48 Å, 1 Ho at 3.86 Å
Te ×1 at 0.8383 0.7037 0.8470; neighbours 3 Te at 2.80–3.10 Å, 1 Ho at 3.16 Å
Te ×1 at 0.3915 0.7853 0.8323; neighbours 3 Te at 2.80–3.10 Å, 1 Ho at 3.19 Å, 1 Tl at 3.32 Å
Te ×1 at 0.1555 0.2861 0.9364; neighbours 2 Te at 2.82–3.13 Å, 1 Ho at 3.03 Å, 1 Tl at 3.51 Å
Volume 336.8 Å³ per formula unit, formation energy -365 kJ/mol

### HoUTe6
Space group Amm2 (No. 38), 16 atoms in the conventional cell
Cell: a = 4.325 Å, b = 4.322 Å, c = 25.002 Å
Ho ×2 at 0.5000 0.5000 0.3325; neighbours 9 Te at 3.18–3.24 Å, 4 Ho at 4.32 Å
U ×2 at 0.0000 0.0000 0.1669; neighbours 9 Te at 3.21–3.22 Å, 4 U at 4.32 Å
Te ×2 at 0.0000 0.5000 0.0713; neighbours 4 Te at 3.06 Å, 2 U at 3.22 Å
Te ×2 at 0.5000 0.0000 0.4284; neighbours 4 Te at 3.06 Å, 2 Ho at 3.23 Å
Te ×2 at 0.0000 0.0000 0.2953; neighbours 4 Ho at 3.20 Å, 1 U at 3.21 Å
Te ×2 at 0.5000 0.5000 0.2055; neighbours 1 Ho at 3.18 Å, 4 U at 3.21 Å
Te ×2 at 0.0000 0.5000 0.4288; neighbours 4 Te at 3.06 Å, 2 Ho at 3.24 Å
Te ×2 at 0.5000 0.0000 0.0712; neighbours 4 Te at 3.06 Å, 2 U at 3.22 Å
Volume 233.7 Å³ per formula unit, formation energy -746 kJ/mol

### HoUTe3
Space group Pnma (No. 62), 20 atoms in the conventional cell
Cell: a = 11.945 Å, b = 4.238 Å, c = 11.947 Å
Ho ×4 at 0.3070 0.7500 0.9962; neighbours 8 Te at 3.12–3.84 Å, 2 Ho at 4.24 Å, 4 U at 4.32–4.59 Å
U ×4 at 0.5188 0.2500 0.6867; neighbours 7 Te at 3.12–3.19 Å, 2 U at 4.24 Å, 4 Ho at 4.32–4.59 Å
Te ×4 at 0.2800 0.2500 0.8060; neighbours 2 U at 3.12–3.19 Å, 3 Ho at 3.12–3.84 Å
Te ×4 at 0.3762 0.7500 0.5571; neighbours 3 U at 3.13–3.17 Å, 2 Ho at 3.13 Å
Te ×4 at 0.4527 0.2500 0.1214; neighbours 3 Ho at 3.12–3.20 Å, 2 U at 3.14 Å
Volume 151.2 Å³ per formula unit, formation energy -661 kJ/mol